## Crystal structures of TeN2 (computed, from a machine-learned potential, ±7 meV/atom)

A) I4_1/amd, 38.9 Å³ per formula unit, energy above the lowest 0 meV/atom
   Te: 6 N at 2.00–2.03 Å
   N: 3 Te at 2.00–2.03 Å

B) Fm-3m, 35.2 Å³ per formula unit, energy above the lowest 531 meV/atom
   Te: 8 N at 2.25 Å
   N: 4 Te at 2.25 Å

## Crystal structures of P2N4TeO14

A) P1, 322.1 Å³ per formula unit, relative energy 276 meV/atom
   Te: 3 O at 2.02–2.33 Å
   P: 3 to 4 O at 1.45–1.70 Å, 0 to 1 N at 1.82 Å
   N: 1 to 2 O at 1.07–1.56 Å, 0 to 1 P at 1.82 Å
   O: 0 to 2 P at 1.45–1.70 Å, 0 to 1 N at 1.07–1.56 Å, 0 to 1 Te at 2.02–2.33 Å, 0 to 1 O at 1.44–1.48 Å

B) P-1, 274.8 Å³ per formula unit, relative energy 0 meV/atom
   Te: 6 O at 1.85–1.97 Å
   P: 4 O at 1.48–1.59 Å
   N: 1 O at 1.09 Å
   O: 0 to 1 P at 1.48–1.59 Å, 0 to 1 N at 1.09 Å, 0 to 1 Te at 1.85–1.97 Å